# Crystal structures of C3H8N2O (calculated, ±2 kcal/mol)

a) Fdd2, 114.9 Å³ per formula unit, energy above the lowest 25.3 kcal/mol; a = 13.041 Å, b = 13.983 Å, c = 5.040 Å
   H: 0 to 1 N at 1.01 Å, 0 to 1 C at 1.09 Å
   C: 0 to 1 O at 1.22 Å, 1 to 2 C at 1.51 Å, 0 to 2 H at 1.09 Å, 0 to 1 N at 1.45 Å
   N: 2 H at 1.01 Å, 1 C at 1.45 Å
   O: 1 C at 1.22 Å
b) C2, 114.9 Å³ per formula unit, energy above the lowest 25.3 kcal/mol; a = 13.105 Å, b = 5.042 Å, c = 9.543 Å, β = 133.2 °
   H: 0 to 1 N at 1.01 Å, 0 to 1 C at 1.09 Å
   C: 0 to 1 O at 1.22 Å, 1 to 2 C at 1.51 Å, 0 to 2 H at 1.09 Å, 0 to 1 N at 1.45 Å
   N: 2 H at 1.01 Å, 1 C at 1.45 Å
   O: 1 C at 1.22 Å
c) P2_1/c, 107.5 Å³ per formula unit, energy above the lowest 0.0 kcal/mol; a = 8.353 Å, b = 5.923 Å, c = 10.303 Å, β = 122.5 °
   H: 0 to 1 C at 1.08 Å, 0 to 1 N at 1.01 Å
   C: 0 to 3 H at 1.08 Å, 1 to 2 N at 1.35–1.45 Å, 0 to 1 O at 1.25 Å
   N: 1 to 3 C at 1.35–1.45 Å, 0 to 2 H at 1.01 Å
   O: 1 C at 1.25 Å

# Crystal structures of NaH4CNO2 (±1.4 kcal/mol)

a) P2_1/c, 98.0 Å³ per formula unit, energy above the lowest 0.0 kcal/mol; a = 5.871 Å, b = 10.441 Å, c = 6.529 Å, β = 101.7 °
   Na: 4 O at 2.38–2.42 Å, 2 N at 2.44–2.72 Å
   H: 1 O at 0.97 Å
   C: 1 N at 1.17 Å
   N: 1 C at 1.17 Å, 2 Na at 2.44–2.72 Å
   O: 2 H at 0.97 Å, 2 Na at 2.38–2.42 Å
b) P2_1/c, 99.2 Å³ per formula unit, energy above the lowest 1.2 kcal/mol; a = 5.863 Å, b = 9.859 Å, c = 7.016 Å, β = 102.0 °
   Na: 4 O at 2.37–2.45 Å, 1 N at 2.60 Å
   H: 1 O at 0.96 Å
   C: 1 N at 1.17 Å
   N: 1 C at 1.17 Å, 1 Na at 2.60 Å
   O: 2 H at 0.96 Å, 2 Na at 2.37–2.45 Å